## Relaxed crystal structures (computed, from a machine-learned potential, ±0.05 eV/atom)

RbAuC2
Space group P4/mmm (No. 123), 4 atoms in the conventional cell
Cell: a = 4.429 Å, c = 5.208 Å
Rb ×1 at 0.5000 0.5000 0.5000; neighbours 8 C at 3.19 Å, 8 Au at 4.07 Å, 6 Rb at 4.43–5.21 Å
Au ×1 at 0.0000 0.0000 0.0000; neighbours 2 C at 1.98 Å, 8 Rb at 4.07 Å
C ×2 at 0.0000 0.0000 0.6189; neighbours 1 C at 1.24 Å, 1 Au at 1.98 Å, 4 Rb at 3.19 Å
Volume 102.2 Å³ per formula unit, formation energy 0.203 eV/atom

Ca3Au4
Space group R-3 (No. 148), 42 atoms in the conventional cell
Cell: a = 13.723 Å, c = 5.840 Å
Ca ×18 at 0.8364 0.0465 0.7628; neighbours 9 Au at 2.93–3.35 Å, 7 Ca at 3.53–4.10 Å
Au ×18 at 0.8896 0.2770 0.0579; neighbours 3 Au at 2.92–2.99 Å, 7 Ca at 2.93–3.35 Å
Au ×3 at 0.6667 0.3333 0.8333; neighbours 2 Au at 2.92 Å, 6 Ca at 3.04 Å
Au ×3 at 0.0000 0.0000 0.0000; neighbours 2 Au at 2.92 Å, 6 Ca at 2.97 Å
Volume 158.7 Å³ per formula unit, formation energy -0.646 eV/atom